Relaxed crystal structures (computed, ±1.2 kcal/mol per atom)

### Mg3Si4
Space group Pm (No. 6), 14 atoms in the conventional cell
Cell: a = 7.929 Å, b = 4.279 Å, c = 8.003 Å, β = 111.02 °
Mg ×1 at 0.4674 0.5000 0.1277; neighbours 8 Si at 2.84–3.13 Å, 6 Mg at 3.15–3.50 Å
Mg ×1 at 0.1668 0.0000 0.0976; neighbours 4 Si at 2.73–2.84 Å, 8 Mg at 3.12–3.29 Å
Mg ×1 at 0.0840 0.0000 0.4724; neighbours 8 Si at 2.68–3.10 Å, 6 Mg at 3.19–3.45 Å
Mg ×1 at 0.0768 0.5000 0.7950; neighbours 7 Si at 2.71–3.04 Å, 5 Mg at 3.12–3.37 Å
Mg ×1 at 0.4893 0.0000 0.4813; neighbours 7 Si at 2.65–2.89 Å, 4 Mg at 3.19–3.50 Å
Mg ×1 at 0.8680 0.5000 0.1228; neighbours 9 Si at 2.79–3.10 Å, 5 Mg at 3.19–3.45 Å
Si ×1 at 0.3733 0.5000 0.6584; neighbours 4 Si at 2.40–2.64 Å, 5 Mg at 2.89–3.10 Å
Si ×1 at 0.3179 0.0000 0.8247; neighbours 3 Si at 2.36–2.64 Å, 6 Mg at 2.76–3.13 Å
Si ×1 at 0.7236 0.0000 0.3139; neighbours 3 Si at 2.31–2.45 Å, 6 Mg at 2.65–3.08 Å
Si ×1 at 0.8058 0.5000 0.4708; neighbours 3 Si at 2.39–2.45 Å, 5 Mg at 2.71–3.07 Å
Si ×1 at 0.2356 0.5000 0.3297; neighbours 1 Si at 2.46 Å, 8 Mg at 2.76–2.89 Å
Si ×1 at 0.6904 0.5000 0.7086; neighbours 4 Si at 2.39–2.47 Å, 4 Mg at 2.89–3.10 Å
Si ×1 at 0.6280 0.0000 0.0053; neighbours 3 Si at 2.31–2.36 Å, 4 Mg at 2.79–2.84 Å
Si ×1 at 0.8264 0.0000 0.8452; neighbours 3 Si at 2.36–2.47 Å, 5 Mg at 2.73–3.04 Å
Volume 126.7 Å³ per formula unit, formation energy 14 kcal/mol

### LiTi2P3O12
Space group P2_1/c (No. 14), 72 atoms in the conventional cell
Cell: a = 8.588 Å, b = 11.788 Å, c = 8.518 Å, β = 90.04 °
Li ×4 at 0.7766 0.1806 0.7866; neighbours 4 O at 1.92–1.99 Å
Ti ×4 at 0.9696 0.1152 0.2521; neighbours 6 O at 1.85–2.01 Å
Ti ×4 at 0.4548 0.1186 0.7480; neighbours 6 O at 1.88–2.01 Å
P ×4 at 0.7465 0.0018 0.5348; neighbours 4 O at 1.52–1.53 Å
P ×4 at 0.1086 0.1456 0.8988; neighbours 4 O at 1.52 Å
P ×4 at 0.6123 0.1471 0.1057; neighbours 4 O at 1.52 Å
O ×4 at 0.0666 0.0261 0.8424; neighbours 1 P at 1.53 Å, 1 Ti at 1.88 Å
O ×4 at 0.5764 0.0279 0.1646; neighbours 1 P at 1.52 Å, 1 Ti at 1.90 Å
O ×4 at 0.3626 0.0766 0.5559; neighbours 1 P at 1.53 Å, 1 Ti at 1.88 Å
O ×4 at 0.8315 0.0815 0.4245; neighbours 1 P at 1.52 Å, 1 Ti at 1.93 Å
O ×4 at 0.6608 0.0727 0.6563; neighbours 1 P at 1.52 Å, 1 Li at 1.96 Å, 1 Ti at 2.01 Å
O ×4 at 0.1371 0.0733 0.3765; neighbours 1 P at 1.53 Å, 1 Ti at 1.85 Å
O ×4 at 0.6011 0.1524 0.9269; neighbours 1 P at 1.53 Å, 1 Li at 1.95 Å, 1 Ti at 2.01 Å
O ×4 at 0.0991 0.1536 0.0764; neighbours 1 P at 1.52 Å, 1 Ti at 1.92 Å
O ×4 at 0.2734 0.1748 0.8459; neighbours 1 P at 1.52 Å, 1 Ti at 1.89 Å
O ×4 at 0.7788 0.1819 0.1513; neighbours 1 P at 1.54 Å, 1 Li at 1.99 Å, 1 Ti at 2.01 Å
O ×4 at 0.9883 0.2251 0.8245; neighbours 1 P at 1.53 Å, 1 Li at 1.92 Å, 1 Ti at 1.99 Å
O ×4 at 0.4981 0.2308 0.1787; neighbours 1 P at 1.52 Å, 1 Ti at 1.91 Å
Volume 215.6 Å³ per formula unit, formation energy -1173 kcal/mol

### B
Space group P6/mmm (No. 191), 1 atoms in the conventional cell
Cell: a = 1.705 Å, c = 3.431 Å
B ×1 at 0.0000 0.0000 0.0000; neighbours 6 B at 1.70 Å
Volume 8.6 Å³ per formula unit, formation energy 20 kcal/mol

### Rb2NaPrF6
Space group Fm-3m (No. 225), 40 atoms in the conventional cell
Cell: a = 8.981 Å
Rb ×8 at 0.2500 0.7500 0.7500; neighbours 12 F at 3.18 Å
Na ×4 at 0.0000 0.0000 0.5000; neighbours 6 F at 2.24 Å
Pr ×4 at 0.0000 0.0000 0.0000; neighbours 6 F at 2.25 Å
F ×24 at 0.0000 0.0000 0.2509; neighbours 1 Na at 2.24 Å, 1 Pr at 2.25 Å, 4 Rb at 3.18 Å
Volume 181.1 Å³ per formula unit, formation energy -804 kcal/mol

### Lu2Cr2C3
Space group C2/m (No. 12), 14 atoms in the conventional cell
Cell: a = 10.500 Å, b = 3.271 Å, c = 5.435 Å, β = 106.68 °
Lu ×4 at 0.1098 0.5000 0.3170; neighbours 5 C at 2.36–2.52 Å, 7 Cr at 2.98–3.39 Å, 6 Lu at 3.27–3.55 Å
Cr ×4 at 0.3464 0.5000 0.1186; neighbours 4 C at 1.90–2.01 Å, 4 Cr at 2.63–3.27 Å, 7 Lu at 2.98–3.39 Å
C ×4 at 0.2770 0.0000 0.2396; neighbours 3 Cr at 1.98–2.01 Å, 3 Lu at 2.36–2.52 Å
C ×2 at 0.5000 0.5000 0.0000; neighbours 2 Cr at 1.90 Å, 4 Lu at 2.41 Å
Volume 89.4 Å³ per formula unit, formation energy -62 kcal/mol

### PCl3
Space group Pnma (No. 62), 16 atoms in the conventional cell
Cell: a = 7.847 Å, b = 9.250 Å, c = 6.051 Å
P ×4 at 0.4886 0.7500 0.4255; neighbours 3 Cl at 2.05 Å
Cl ×8 at 0.4054 0.9191 0.2360; neighbours 1 P at 2.05 Å
Cl ×4 at 0.6958 0.2500 0.3354; neighbours 1 P at 2.05 Å
Volume 109.8 Å³ per formula unit, formation energy -76 kcal/mol


Mg6ESiO8 in Cm (No. 8): E = Ti, Mn, Fe and Co (±0.03 eV/atom)

compound   a (Å)  b (Å)  c (Å)  β (°)  E–O distance (Å)  formation energy (eV/atom)
Mg6TiSiO8  5.878  6.191  8.611  90.1   2.10              -2.728
Mg6MnSiO8  5.979  6.200  8.480  90.0   2.10              -2.704
Mg6FeSiO8  5.945  6.189  8.438  90.1   2.01              -2.633
Mg6CoSiO8  5.919  6.185  8.379  90.1   2.01              -2.621


Relaxed crystal structures (±0.05 eV/atom)

### Mg2Si
Space group P4/nmm (No. 129), 6 atoms in the conventional cell, origin choice 2
Cell: a = 4.148 Å, c = 6.893 Å
Mg ×2 at 0.7500 0.2500 0.5000; neighbours 4 Si at 2.71 Å, 8 Mg at 2.93–3.23 Å
Mg ×2 at 0.7500 0.7500 0.1403; neighbours 5 Si at 2.67–3.02 Å, 8 Mg at 3.23–3.51 Å
Si ×2 at 0.7500 0.7500 0.7536; neighbours 9 Mg at 2.67–3.02 Å
Volume 59.3 Å³ per formula unit, formation energy -0.089 eV/atom

### MgSi2
Space group P1 (No. 1), 24 atoms in the conventional cell
Cell: a = 6.213 Å, b = 6.799 Å, c = 10.237 Å, α = 90.60 °, β = 91.57 °, γ = 90.71 °
Mg ×1 at 0.6839 0.8914 0.1272; neighbours 8 Si at 2.64–3.04 Å, 2 Mg at 3.15–3.18 Å
Mg ×1 at 0.4271 0.1230 0.6286; neighbours 7 Si at 2.75–3.12 Å, 3 Mg at 3.14–3.45 Å
Mg ×1 at 0.7300 0.4549 0.3572; neighbours 8 Si at 2.71–3.03 Å, 3 Mg at 2.95–3.45 Å
Mg ×1 at 0.1077 0.3192 0.8942; neighbours 6 Si at 2.70–3.00 Å, 4 Mg at 3.12–3.35 Å
Mg ×1 at 0.2744 0.5362 0.4083; neighbours 8 Si at 2.77–2.93 Å, 2 Mg at 2.95–3.45 Å
Mg ×1 at 0.6273 0.4459 0.8651; neighbours 8 Si at 2.66–3.12 Å, 3 Mg at 3.12–3.45 Å
Mg ×1 at 0.1877 0.9790 0.1166; neighbours 10 Si at 2.68–3.08 Å, 3 Mg at 3.15–3.29 Å
Mg ×1 at 0.9403 0.2415 0.6073; neighbours 6 Si at 2.71–3.02 Å, 4 Mg at 3.13–3.29 Å
Si ×1 at 0.9083 0.2757 0.1331; neighbours 3 Si at 2.38–2.44 Å, 4 Mg at 2.68–2.95 Å
Si ×1 at 0.6170 0.5050 0.6086; neighbours 2 Si at 2.39–2.40 Å, 5 Mg at 2.66–2.93 Å
Si ×1 at 0.9471 0.8269 0.3557; neighbours 4 Si at 2.40–2.47 Å, 4 Mg at 2.85–3.08 Å
Si ×1 at 0.2956 0.7278 0.8852; neighbours 4 Si at 2.36–2.53 Å, 3 Mg at 2.84–3.00 Å
Si ×1 at 0.0438 0.1700 0.3469; neighbours 3 Si at 2.40–2.44 Å, 4 Mg at 2.77–2.91 Å
Si ×1 at 0.4399 0.0680 0.9066; neighbours 3 Si at 2.38–2.55 Å, 5 Mg at 2.70–2.96 Å
Si ×1 at 0.0243 0.6104 0.1692; neighbours 4 Si at 2.39–2.56 Å, 4 Mg at 2.76–2.91 Å
Si ×1 at 0.7552 0.8325 0.6359; neighbours 4 Si at 2.38–2.56 Å, 2 Mg at 2.86–3.02 Å
Si ×1 at 0.5637 0.8487 0.4112; neighbours 3 Si at 2.45–2.56 Å, 4 Mg at 2.77–3.04 Å
Si ×1 at 0.9279 0.7198 0.9366; neighbours 3 Si at 2.36–2.56 Å, 4 Mg at 2.70–2.99 Å
Si ×1 at 0.5257 0.2745 0.1108; neighbours 4 Si at 2.38–2.55 Å, 4 Mg at 2.80–3.03 Å
Si ×1 at 0.2520 0.5334 0.6780; neighbours 3 Si at 2.40–2.49 Å, 5 Mg at 2.77–3.05 Å
Si ×1 at 0.3942 0.6035 0.1107; neighbours 3 Si at 2.39–2.53 Å, 3 Mg at 2.64–3.12 Å
Si ×1 at 0.1217 0.8345 0.5758; neighbours 3 Si at 2.38–2.47 Å, 3 Mg at 2.75–3.02 Å
Si ×1 at 0.4280 0.1590 0.3248; neighbours 3 Si at 2.41–2.45 Å, 4 Mg at 2.74–3.12 Å
Si ×1 at 0.7971 0.0194 0.8370; neighbours 3 Si at 2.38–2.43 Å, 3 Mg at 2.84–3.11 Å
Volume 54.0 Å³ per formula unit, formation energy 0.139 eV/atom

### Mg7Si4
Space group P1 (No. 1), 22 atoms in the conventional cell
Cell: a = 5.217 Å, b = 5.991 Å, c = 14.189 Å, α = 82.98 °, β = 88.15 °, γ = 84.10 °
Mg ×1 at 0.3622 0.0975 0.9068; neighbours 3 Si at 2.82–3.08 Å, 9 Mg at 3.04–3.49 Å
Mg ×1 at 0.7105 0.5968 0.6289; neighbours 4 Si at 2.69–3.10 Å, 5 Mg at 3.05–3.37 Å
Mg ×1 at 0.1821 0.3732 0.5323; neighbours 2 Si at 2.80–2.91 Å, 8 Mg at 2.99–3.15 Å
Mg ×1 at 0.4287 0.0689 0.6946; neighbours 4 Si at 2.69–2.94 Å, 6 Mg at 2.99–3.44 Å
Mg ×1 at 0.4844 0.5985 0.8471; neighbours 3 Si at 2.76–2.80 Å, 8 Mg at 3.14–3.33 Å
Mg ×1 at 0.2475 0.7657 0.2828; neighbours 4 Si at 2.77–3.14 Å, 7 Mg at 3.08–3.21 Å
Mg ×1 at 0.1441 0.2664 0.3252; neighbours 5 Si at 2.84–3.14 Å, 7 Mg at 3.08–3.24 Å
Mg ×1 at 0.2354 0.8767 0.4925; neighbours 2 Si at 2.82–2.84 Å, 10 Mg at 3.03–3.44 Å
Mg ×1 at 0.8228 0.2780 0.9975; neighbours 4 Si at 2.69–2.94 Å, 8 Mg at 3.06–3.27 Å
Mg ×1 at 0.9476 0.7680 0.9485; neighbours 4 Si at 2.72–2.93 Å, 8 Mg at 3.06–3.49 Å
Mg ×1 at 0.3480 0.1747 0.1219; neighbours 4 Si at 2.79–3.15 Å, 7 Mg at 3.07–3.27 Å
Mg ×1 at 0.4551 0.6764 0.0746; neighbours 3 Si at 2.83–3.00 Å, 8 Mg at 3.10–3.32 Å
Mg ×1 at 0.7545 0.6547 0.4095; neighbours 2 Si at 2.74–2.76 Å, 9 Mg at 3.09–3.27 Å
Mg ×1 at 0.7002 0.1459 0.4763; neighbours 2 Si at 2.79–3.03 Å, 8 Mg at 3.03–3.36 Å
Si ×1 at 0.9182 0.9308 0.1351; neighbours 2 Si at 2.39–2.45 Å, 4 Mg at 2.69–2.93 Å
Si ×1 at 0.0004 0.4691 0.8181; neighbours 2 Si at 2.37–2.40 Å, 6 Mg at 2.72–3.10 Å
Si ×1 at 0.2078 0.6440 0.6787; neighbours 2 Si at 2.40–2.49 Å, 6 Mg at 2.69–2.94 Å
Si ×1 at 0.6428 0.4276 0.2601; neighbours 2 Si at 2.39–2.43 Å, 6 Mg at 2.76–3.15 Å
Si ×1 at 0.9611 0.5284 0.1376; neighbours 2 Si at 2.39–2.43 Å, 7 Mg at 2.79–3.14 Å
Si ×1 at 0.8401 0.1159 0.8095; neighbours 2 Si at 2.37–2.45 Å, 5 Mg at 2.72–3.08 Å
Si ×1 at 0.9433 0.0151 0.6497; neighbours 2 Si at 2.45–2.49 Å, 6 Mg at 2.69–2.95 Å
Si ×1 at 0.6669 0.0240 0.2765; neighbours 2 Si at 2.39–2.45 Å, 6 Mg at 2.74–3.14 Å
Volume 218.8 Å³ per formula unit, formation energy 0.069 eV/atom

### MgSi2
Space group P1 (No. 1), 24 atoms in the conventional cell
Cell: a = 6.504 Å, b = 6.525 Å, c = 10.864 Å, α = 89.09 °, β = 84.06 °, γ = 90.00 °
Mg ×1 at 0.2504 0.0715 0.0677; neighbours 7 Si at 2.67–3.09 Å, 2 Mg at 2.93–3.37 Å
Mg ×1 at 0.6793 0.9069 0.6837; neighbours 5 Si at 2.69–2.91 Å, 3 Mg at 3.31–3.49 Å
Mg ×1 at 0.3563 0.6049 0.5406; neighbours 4 Si at 2.65–2.91 Å, 4 Mg at 2.91–3.39 Å
Mg ×1 at 0.9239 0.5887 0.9163; neighbours 5 Si at 2.70–2.99 Å, 2 Mg at 3.08–3.29 Å
Mg ×1 at 0.7076 0.4627 0.3671; neighbours 9 Si at 2.63–2.95 Å, 1 Mg at 2.97 Å
Mg ×1 at 0.3230 0.3261 0.7940; neighbours 5 Si at 2.64–2.85 Å, 4 Mg at 3.14–3.37 Å
Mg ×1 at 0.8140 0.9500 0.0904; neighbours 9 Si at 2.69–3.05 Å, 2 Mg at 2.93–3.08 Å
Mg ×1 at 0.1775 0.0004 0.6115; neighbours 7 Si at 2.70–3.08 Å, 4 Mg at 2.91–3.49 Å
Si ×1 at 0.0748 0.6625 0.1623; neighbours 3 Si at 2.38–2.41 Å, 3 Mg at 2.69–3.03 Å
Si ×1 at 0.3131 0.7334 0.7899; neighbours 2 Si at 2.36–2.39 Å, 5 Mg at 2.66–2.90 Å
Si ×1 at 0.0432 0.1633 0.3649; neighbours 4 Si at 2.36–2.44 Å, 2 Mg at 2.93–3.08 Å
Si ×1 at 0.6038 0.1809 0.9318; neighbours 3 Si at 2.45–2.50 Å, 3 Mg at 2.64–2.74 Å
Si ×1 at 0.9185 0.8264 0.3454; neighbours 4 Si at 2.36–2.48 Å, 2 Mg at 2.74–3.02 Å
Si ×1 at 0.5536 0.8060 0.9352; neighbours 3 Si at 2.39–2.47 Å, 4 Mg at 2.69–2.91 Å
Si ×1 at 0.9486 0.3200 0.1735; neighbours 3 Si at 2.38–2.49 Å, 3 Mg at 2.67–2.76 Å
Si ×1 at 0.5178 0.2332 0.5549; neighbours 2 Si at 2.46 Å, 5 Mg at 2.65–2.84 Å
Si ×1 at 0.4134 0.1550 0.3494; neighbours 4 Si at 2.35–2.52 Å, 1 Mg at 2.80 Å
Si ×1 at 0.8969 0.2521 0.7770; neighbours 3 Si at 2.35–2.45 Å, 4 Mg at 2.70–2.95 Å
Si ×1 at 0.4448 0.6604 0.1383; neighbours 4 Si at 2.39–2.43 Å, 2 Mg at 3.05–3.09 Å
Si ×1 at 0.9476 0.6733 0.5435; neighbours 2 Si at 2.38–2.42 Å, 4 Mg at 2.69–2.95 Å
Si ×1 at 0.5720 0.3133 0.1481; neighbours 4 Si at 2.42–2.52 Å, 3 Mg at 2.81–2.89 Å
Si ×1 at 0.8872 0.3080 0.5583; neighbours 4 Si at 2.41–2.46 Å, 2 Mg at 2.67–2.85 Å
Si ×1 at 0.5434 0.8213 0.3207; neighbours 3 Si at 2.35–2.48 Å, 3 Mg at 2.63–3.01 Å
Si ×1 at 0.0695 0.9799 0.8660; neighbours 2 Si at 2.35 Å, 5 Mg at 2.67–2.85 Å
Volume 57.3 Å³ per formula unit, formation energy 0.153 eV/atom


Relaxed crystal structure

### Mg3Si4
Space group Cm (No. 8), 28 atoms in the conventional cell
Cell: a = 16.552 Å, b = 4.020 Å, c = 8.820 Å, β = 118.00 °
Mg ×2 at 0.0655 0.5000 0.0460; neighbours 6 Si at 2.81–3.06 Å, 3 Mg at 3.22–3.50 Å
Mg ×2 at 0.7997 0.0000 0.1681; neighbours 8 Si at 2.80–2.94 Å, 4 Mg at 3.04–3.50 Å
Mg ×2 at 0.0029 0.0000 0.6535; neighbours 7 Si at 2.75–3.06 Å, 3 Mg at 3.22 Å
Mg ×2 at 0.1742 0.5000 0.7822; neighbours 5 Si at 2.69–2.74 Å, 4 Mg at 3.04–3.24 Å
Mg ×2 at 0.2840 0.5000 0.5115; neighbours 10 Si at 2.80–3.04 Å, 3 Mg at 3.16–3.28 Å
Mg ×2 at 0.8945 0.0000 0.9328; neighbours 6 Si at 2.75–2.84 Å, 5 Mg at 3.13–3.28 Å
Si ×2 at 0.2025 0.0000 0.2643; neighbours 3 Si at 2.33–2.62 Å, 6 Mg at 2.80–2.96 Å
Si ×2 at 0.9107 0.5000 0.7207; neighbours 2 Si at 2.38–2.51 Å, 7 Mg at 2.75–2.86 Å
Si ×2 at 0.1344 0.0000 0.4517; neighbours 4 Si at 2.40–2.45 Å, 2 Mg at 3.04 Å
Si ×2 at 0.0477 0.5000 0.4418; neighbours 4 Si at 2.38–2.64 Å, 3 Mg at 2.74–3.06 Å
Si ×2 at 0.8819 0.5000 0.4145; neighbours 4 Si at 2.51–2.64 Å, 6 Mg at 2.80–2.95 Å
Si ×2 at 0.9184 0.5000 0.1633; neighbours 2 Si at 2.38–2.56 Å, 5 Mg at 2.75–3.06 Å
Si ×2 at 0.1610 0.0000 0.9725; neighbours 1 Si at 2.33 Å, 7 Mg at 2.69–2.93 Å
Si ×2 at 0.2694 0.0000 0.7305; neighbours 2 Si at 2.38–2.42 Å, 6 Mg at 2.72–2.88 Å
Volume 129.5 Å³ per formula unit, formation energy 0.123 eV/atom